Crystal structures (computed, machine-learned potential, ±0.7 kcal/mol per atom)

Sr2NdNbO6
Space group Pn-3 (No. 201), 40 atoms in the conventional cell, origin choice 2
Cell: a = 8.377 Å
Sr ×2 at 0.2500 0.2500 0.2500; neighbours 12 O at 2.96 Å
Sr ×6 at 0.7500 0.7500 0.2500; neighbours 8 O at 2.50–3.05 Å
Nd ×4 at 0.0000 0.0000 0.0000; neighbours 6 O at 2.30 Å
Nb ×4 at 0.5000 0.5000 0.5000; neighbours 6 O at 1.99 Å
O ×24 at 0.9646 0.0434 0.2692; neighbours 1 Nb at 1.99 Å, 1 Nd at 2.30 Å, 3 Sr at 2.50–3.05 Å
Volume 146.9 Å³ per formula unit, formation energy -764 kcal/mol

Sr3Nd2Nb10O30
Space group Cm (No. 8), 90 atoms in the conventional cell
Cell: a = 17.552 Å, b = 17.697 Å, c = 3.905 Å, β = 90.02 °
Sr ×2 at 0.6637 0.0000 0.9969; neighbours 9 O at 2.62–3.02 Å
Sr ×4 at 0.5322 0.3292 0.0010; neighbours 11 O at 2.60–3.23 Å
Nd ×4 at 0.7508 0.7518 0.0012; neighbours 12 O at 2.52–2.81 Å
Nb ×4 at 0.6035 0.8197 0.5012; neighbours 6 O at 1.88–2.04 Å
Nb ×4 at 0.3953 0.1872 0.5019; neighbours 6 O at 1.94–2.03 Å
Nb ×4 at 0.8149 0.1026 0.5002; neighbours 6 O at 1.85–2.07 Å
Nb ×4 at 0.1864 0.8946 0.5009; neighbours 6 O at 1.92–2.03 Å
Nb ×2 at 0.0016 0.0000 0.5011; neighbours 6 O at 1.93–2.03 Å
Nb ×2 at 0.4945 0.0000 0.4739; neighbours 6 O at 1.86–2.16 Å
O ×4 at 0.6101 0.8075 0.0010; neighbours 2 Nb at 1.97 Å, 1 Nd at 2.66 Å, 1 Sr at 2.78 Å
O ×4 at 0.3879 0.1950 0.0010; neighbours 2 Nb at 1.96 Å, 1 Nd at 2.61 Å
O ×4 at 0.7963 0.1088 0.0003; neighbours 2 Nb at 1.98 Å, 1 Nd at 2.59 Å, 1 Sr at 3.02 Å
O ×4 at 0.1826 0.8801 0.0008; neighbours 2 Nb at 1.97 Å, 1 Nd at 2.62 Å, 1 Sr at 2.79 Å
O ×4 at 0.6433 0.7115 0.5008; neighbours 2 Nb at 2.02 Å, 2 Nd at 2.81 Å, 2 Sr at 2.85 Å
O ×4 at 0.3477 0.2880 0.5002; neighbours 2 Nb at 1.97–2.02 Å, 2 Nd at 2.66 Å
O ×4 at 0.7154 0.1658 0.5008; neighbours 2 Nb at 1.98–2.07 Å, 2 Nd at 2.52 Å
O ×4 at 0.2834 0.8412 0.5010; neighbours 2 Nb at 1.95–2.03 Å, 2 Nd at 2.62 Å
O ×4 at 0.5013 0.7708 0.5010; neighbours 2 Nb at 1.99 Å, 2 Sr at 2.69 Å
O ×2 at 0.7664 0.0000 0.4999; neighbours 2 Nb at 2.01 Å, 2 Sr at 2.65–2.67 Å
O ×2 at 0.2117 0.0000 0.5009; neighbours 2 Nb at 1.92 Å
O ×4 at 0.9180 0.0797 0.5007; neighbours 2 Nb at 1.85–2.03 Å, 2 Sr at 3.23 Å
O ×4 at 0.5731 0.4171 0.5009; neighbours 2 Nb at 1.93–2.03 Å, 2 Sr at 2.60 Å
O ×4 at 0.5913 0.9253 0.5006; neighbours 2 Nb at 1.88–2.16 Å, 2 Sr at 2.67–2.69 Å
O ×4 at 0.4290 0.0825 0.4990; neighbours 2 Nb at 1.86–1.94 Å
O ×2 at 0.9992 0.0000 0.0009; neighbours 2 Nb at 1.95 Å, 2 Sr at 3.08 Å
O ×2 at 0.5141 0.0000 0.9985; neighbours 2 Nb at 1.89–2.08 Å, 1 Sr at 2.62 Å
Volume 606.6 Å³ per formula unit, formation energy -3196 kcal/mol

Crystal structures (±5 kJ/mol per atom)

### SrNdTiNbO6
Space group F-43m (No. 216), 40 atoms in the conventional cell
Cell: a = 7.907 Å
Sr ×4 at 0.5000 0.5000 0.5000; neighbours 12 O at 2.80 Å
Nd ×4 at 0.5000 0.5000 0.0000; neighbours 12 O at 2.80 Å
Ti ×4 at 0.7500 0.2500 0.2500; neighbours 6 O at 1.96 Å
Nb ×4 at 0.2500 0.2500 0.2500; neighbours 6 O at 1.99 Å
O ×24 at 0.0020 0.7500 0.2500; neighbours 1 Ti at 1.96 Å, 1 Nb at 1.99 Å, 2 Nd at 2.80 Å, 2 Sr at 2.80 Å
Volume 123.6 Å³ per formula unit, formation energy -3112 kJ/mol

### Nd3NbSb5
Space group P6_3/mcm (No. 193), 18 atoms in the conventional cell
Cell: a = 9.313 Å, c = 6.146 Å
Nd ×6 at 0.0000 0.3816 0.2500; neighbours 9 Sb at 3.14–3.34 Å, 6 Nd at 3.78–4.70 Å, 2 Nb at 3.87 Å
Nb ×2 at 0.0000 0.0000 0.0000; neighbours 6 Sb at 2.87 Å, 2 Nb at 3.07 Å, 6 Nd at 3.87 Å
Sb ×6 at 0.0000 0.7402 0.2500; neighbours 2 Nb at 2.87 Å, 5 Nd at 3.14–3.34 Å
Sb ×4 at 0.6667 0.3333 0.0000; neighbours 2 Sb at 3.07 Å, 6 Nd at 3.29 Å
Volume 230.8 Å³ per formula unit, formation energy -905 kJ/mol

### NbNi3
Space group P-6m2 (No. 187), 4 atoms in the conventional cell
Cell: a = 2.665 Å, c = 8.253 Å
Nb ×1 at 0.6667 0.3333 0.5000; neighbours 6 Nb at 2.66 Å, 6 Ni at 2.67 Å
Ni ×1 at 0.6667 0.3333 0.0000; neighbours 12 Ni at 2.48–2.66 Å
Ni ×2 at 0.0000 0.0000 0.7641; neighbours 9 Ni at 2.48–2.66 Å, 3 Nb at 2.67 Å
Volume 50.8 Å³ per formula unit, formation energy 47 kJ/mol